# Crystal structure (calculated, from a machine-learned potential, ±3 kJ/mol per atom)

LiSr4Y2Ru2O12
Space group P1 (No. 1), 21 atoms in the conventional cell
Cell: a = 5.803 Å, b = 5.842 Å, c = 8.179 Å, α = 89.61 °, β = 89.78 °, γ = 89.37 °
Sr ×1; neighbours 8 O at 2.42–2.86 Å
Sr ×1; neighbours 10 O at 2.34–3.22 Å
Sr ×1; neighbours 10 O at 2.53–3.35 Å
Sr ×1; neighbours 10 O at 2.52–3.31 Å
Li ×1; neighbours 3 O at 1.76–1.81 Å
Y ×1; neighbours 6 O at 2.11–2.25 Å
Y ×1; neighbours 6 O at 2.19–2.31 Å
Ru ×1; neighbours 6 O at 1.94–2.05 Å
Ru ×1; neighbours 6 O at 1.95–1.98 Å
O ×1; neighbours 1 Ru at 1.95 Å, 1 Y at 2.23 Å, 4 Sr at 2.56–3.31 Å
O ×1; neighbours 1 Ru at 1.94 Å, 1 Y at 2.11 Å, 4 Sr at 2.53–3.35 Å
O ×1; neighbours 1 Ru at 1.96 Å, 1 Y at 2.22 Å, 3 Sr at 2.52–3.04 Å
O ×1; neighbours 1 Li at 1.77 Å, 1 Ru at 2.05 Å, 1 Y at 2.24 Å, 2 Sr at 2.34–2.42 Å
O ×1; neighbours 1 Ru at 1.98 Å, 1 Y at 2.24 Å, 3 Sr at 2.52–2.89 Å
O ×1; neighbours 1 Li at 1.76 Å, 1 Ru at 2.03 Å, 1 Y at 2.19 Å, 2 Sr at 2.59–2.70 Å
O ×1; neighbours 1 Ru at 1.97 Å, 1 Y at 2.25 Å, 3 Sr at 2.60–2.85 Å
O ×1; neighbours 1 Ru at 2.00 Å, 1 Y at 2.22 Å, 4 Sr at 2.52–3.22 Å
O ×1; neighbours 1 Ru at 1.96 Å, 1 Y at 2.23 Å, 3 Sr at 2.53–2.92 Å
O ×1; neighbours 1 Ru at 1.97 Å, 1 Y at 2.21 Å, 4 Sr at 2.65–2.99 Å
O ×1; neighbours 1 Ru at 1.98 Å, 1 Y at 2.31 Å, 3 Sr at 2.58–2.81 Å
O ×1; neighbours 1 Li at 1.81 Å, 1 Ru at 1.98 Å, 1 Y at 2.23 Å, 3 Sr at 2.70–3.16 Å
Volume 277.2 Å³ per formula unit, formation energy -5307 kJ/mol